## Crystal structures (computed, ±3 kJ/mol per atom)

K2Ge2S5
Space group C2/c (No. 15), 72 atoms in the conventional cell
Cell: a = 15.142 Å, b = 15.064 Å, c = 8.690 Å, β = 105.89 °
K ×8 at 0.8428 0.6308 0.6148
K ×8 at 0.3608 0.4255 0.8804
Ge ×8 at 0.8944 0.6271 0.0892
Ge ×8 at 0.0693 0.2004 0.6119
S ×8 at 0.8245 0.7131 0.2317
S ×8 at 0.0393 0.2833 0.0531
S ×8 at 0.7924 0.5504 0.9287
S ×8 at 0.3726 0.3799 0.5343
S ×4 at 0.0000 0.8882 0.2500
S ×4 at 0.0000 0.5404 0.2500
Volume 238.3 Å³ per formula unit, formation energy -801 kJ/mol

KTbGeS4
Space group P2_1 (No. 4), 14 atoms in the conventional cell
Cell: a = 6.458 Å, b = 6.618 Å, c = 8.522 Å, β = 107.97 °
K ×2 at 0.2634 0.8790 0.5628
Tb ×2 at 0.7697 0.3630 0.9476
Ge ×2 at 0.7790 0.8978 0.1781
S ×2 at 0.9709 0.6373 0.7768
S ×2 at 0.5782 0.9004 0.3411
S ×2 at 0.4320 0.4616 0.0750
S ×2 at 0.9859 0.6266 0.2064
Volume 173.2 Å³ per formula unit, formation energy -996 kJ/mol

KYGeS4
Space group P2_1 (No. 4), 14 atoms in the conventional cell
Cell: a = 6.450 Å, b = 6.608 Å, c = 8.503 Å, β = 107.75 °
K ×2 at 0.2628 0.9921 0.0627
Y ×2 at 0.7696 0.5092 0.4477
Ge ×2 at 0.2223 0.4737 0.3229
S ×2 at 0.4244 0.4708 0.1599
S ×2 at 0.9717 0.2344 0.2782
S ×2 at 0.0147 0.7447 0.2954
S ×2 at 0.5660 0.9082 0.4248
Volume 172.6 Å³ per formula unit, formation energy -1006 kJ/mol

K2Ge2Se5
Space group P2_1/c (No. 14), 72 atoms in the conventional cell
Cell: a = 9.961 Å, b = 9.672 Å, c = 23.090 Å, β = 94.15 °
K ×4 at 0.3399 0.3806 0.3437
K ×4 at 0.8212 0.3522 0.2609
K ×4 at 0.0656 0.9950 0.3940
K ×4 at 0.8197 0.1200 0.9978
Ge ×4 at 0.3426 0.5897 0.1208
Ge ×4 at 0.7710 0.7451 0.8070
Ge ×4 at 0.2395 0.2276 0.5288
Ge ×4 at 0.5573 0.2712 0.1244
Se ×4 at 0.1243 0.3064 0.4465
Se ×4 at 0.4545 0.1784 0.2058
Se ×4 at 0.5675 0.9854 0.6286
Se ×4 at 0.5374 0.6900 0.4662
Se ×4 at 0.6606 0.1769 0.8752
Se ×4 at 0.7722 0.4825 0.9687
Se ×4 at 0.1194 0.3228 0.6045
Se ×4 at 0.2244 0.8001 0.8666
Se ×4 at 0.8884 0.6800 0.2323
Se ×4 at 0.7795 0.4992 0.8023
Volume 277.3 Å³ per formula unit, formation energy -696 kJ/mol

KSmGeSe4
Space group P2_1 (No. 4), 14 atoms in the conventional cell
Cell: a = 6.749 Å, b = 6.963 Å, c = 8.853 Å, β = 108.28 °
K ×2 at 0.7484 0.7092 0.4393
Sm ×2 at 0.2316 0.2030 0.0535
Ge ×2 at 0.7815 0.2378 0.1795
Se ×2 at 0.9632 0.9800 0.7710
Se ×2 at 0.0089 0.4626 0.7865
Se ×2 at 0.5817 0.2422 0.3494
Se ×2 at 0.4317 0.8011 0.0810
Volume 197.5 Å³ per formula unit, formation energy -890 kJ/mol

K2GeTe4
Space group P2_1/c (No. 14), 28 atoms in the conventional cell
Cell: a = 12.506 Å, b = 8.498 Å, c = 9.817 Å, β = 104.22 °
K ×4 at 0.3467 0.0737 0.1918
K ×4 at 0.0449 0.4363 0.2128
Ge ×4 at 0.7415 0.3665 0.9612
Te ×4 at 0.5659 0.2784 0.0448
Te ×4 at 0.1164 0.6571 0.5312
Te ×4 at 0.7975 0.6442 0.0440
Te ×4 at 0.6469 0.4744 0.7116
Volume 252.8 Å³ per formula unit, formation energy -429 kJ/mol


## Crystal structures (±0.05 eV per atom)

### La4Ge7
Space group C222_1 (No. 20), 44 atoms in the conventional cell
Cell: a = 6.091 Å, b = 14.158 Å, c = 12.172 Å
La ×8 at 0.2389 0.2450 0.3800; neighbours 11 Ge at 3.12–3.68 Å, 8 La at 4.05–4.49 Å
La ×4 at 0.5000 0.0034 0.2500; neighbours 10 Ge at 3.13–3.37 Å, 8 La at 4.09–4.33 Å
La ×4 at 0.0058 0.0000 0.0000; neighbours 10 Ge at 3.11–3.31 Å, 8 La at 4.05–4.33 Å
Ge ×4 at 0.0000 0.0648 0.2500; neighbours 2 Ge at 2.58 Å, 6 La at 3.17–3.34 Å
Ge ×8 at 0.2449 0.1708 0.1281; neighbours 3 Ge at 2.55–2.61 Å, 6 La at 3.13–3.32 Å
Ge ×8 at 0.3124 0.3472 0.1561; neighbours 2 Ge at 2.55–2.73 Å, 6 La at 3.11–3.68 Å
Ge ×8 at 0.0099 0.4130 0.0093; neighbours 3 Ge at 2.47–2.73 Å, 6 La at 3.13–3.37 Å
Volume 262.4 Å³ per formula unit, formation energy −9.07 eV per formula unit

---

### La6Ge11
Space group P2_1/c (No. 14), 68 atoms in the conventional cell
Cell: a = 8.766 Å, b = 14.080 Å, c = 15.670 Å, β = 123.93 °
La ×4 at 0.7132 0.1234 0.8341; neighbours 11 Ge at 3.13–3.89 Å, 8 La at 4.10–4.44 Å
La ×4 at 0.9659 0.8789 0.8324; neighbours 11 Ge at 3.11–3.47 Å, 8 La at 4.04–4.54 Å
La ×4 at 0.8695 0.3769 0.9984; neighbours 11 Ge at 3.12–3.80 Å, 8 La at 4.11–4.46 Å
La ×4 at 0.5514 0.1210 0.1672; neighbours 11 Ge at 3.11–3.48 Å, 8 La at 4.06–4.54 Å
La ×4 at 0.2065 0.1241 0.8344; neighbours 11 Ge at 3.13–3.89 Å, 8 La at 4.04–4.44 Å
La ×4 at 0.6219 0.6234 0.0020; neighbours 11 Ge at 3.12–3.79 Å, 8 La at 4.06–4.46 Å
Ge ×4 at 0.5887 0.7738 0.7145; neighbours 2 Ge at 2.60–2.69 Å, 6 La at 3.11–3.80 Å
Ge ×4 at 0.1182 0.4480 0.4985; neighbours 3 Ge at 2.55–2.62 Å, 6 La at 3.17–3.34 Å
Ge ×4 at 0.9798 0.2852 0.8533; neighbours 3 Ge at 2.49–2.73 Å, 6 La at 3.14–3.48 Å
Ge ×4 at 0.5274 0.5470 0.1662; neighbours 3 Ge at 2.59–2.60 Å, 6 La at 3.14–3.39 Å
Ge ×4 at 0.7036 0.9326 0.3331; neighbours 2 Ge at 2.59 Å, 6 La at 3.19–3.44 Å
Ge ×4 at 0.6291 0.4588 0.4988; neighbours 3 Ge at 2.46–2.56 Å, 6 La at 3.15–3.33 Å
Ge ×4 at 0.6077 0.2153 0.9826; neighbours 3 Ge at 2.46–2.69 Å, 6 La at 3.13–3.47 Å
Ge ×4 at 0.2118 0.9607 0.3335; neighbours 3 Ge at 2.45–2.59 Å, 6 La at 3.12–3.32 Å
Ge ×4 at 0.0536 0.9607 0.6656; neighbours 3 Ge at 2.49–2.60 Å, 6 La at 3.16–3.39 Å
Ge ×4 at 0.2066 0.7865 0.3321; neighbours 3 Ge at 2.45–2.61 Å, 6 La at 3.14–3.34 Å
Ge ×4 at 0.8206 0.7308 0.4454; neighbours 2 Ge at 2.62–2.73 Å, 6 La at 3.11–3.89 Å
Volume 401.2 Å³ per formula unit, formation energy −13.57 eV per formula unit